Relaxed crystal structures (computed, from a machine-learned potential, ±5 kJ/mol per atom)

### Ba3Cu2Er2PtO10
Space group C2/m (No. 12), 36 atoms in the conventional cell
Cell: a = 12.434 Å, b = 5.782 Å, c = 7.311 Å, β = 105.77 °
Ba ×2 at 0.0000 0.0000 0.0000; neighbours 8 O at 2.66–2.72 Å
Ba ×4 at 0.8487 0.0000 0.4633; neighbours 11 O at 2.50–3.49 Å
Er ×4 at 0.6894 0.0000 0.8737; neighbours 7 O at 2.22–2.47 Å
Cu ×4 at 0.5913 0.0000 0.2050; neighbours 5 O at 1.94–2.41 Å
Pt ×2 at 0.5000 0.0000 0.5000; neighbours 6 O at 2.00–2.02 Å
O ×4 at 0.6665 0.0000 0.5463; neighbours 1 Pt at 2.00 Å, 1 Er at 2.33 Å, 1 Cu at 2.41 Å, 3 Ba at 2.50–2.90 Å
O ×8 at 0.8162 0.7297 0.8721; neighbours 1 Cu at 1.94 Å, 2 Er at 2.22–2.30 Å, 3 Ba at 2.72–3.49 Å
O ×8 at 0.9810 0.7214 0.2796; neighbours 1 Pt at 2.02 Å, 1 Cu at 2.05 Å, 1 Er at 2.47 Å, 3 Ba at 2.66–2.91 Å
Volume 252.9 Å³ per formula unit, formation energy -4317 kJ/mol

### Y2Ru3Ge5
Space group Ibam (No. 72), 40 atoms in the conventional cell
Cell: a = 9.790 Å, b = 12.367 Å, c = 5.702 Å
Y ×8 at 0.7688 0.3603 0.5000; neighbours 10 Ge at 2.95–3.42 Å, 7 Ru at 3.16–3.81 Å, 4 Y at 3.96–4.48 Å
Ge ×8 at 0.5000 0.7068 0.7500; neighbours 3 Ru at 2.46–2.56 Å, 4 Ge at 2.68–2.85 Å, 4 Y at 3.11–3.28 Å
Ge ×8 at 0.6760 0.4124 0.0000; neighbours 3 Ru at 2.40–2.49 Å, 2 Ge at 2.68 Å, 4 Y at 2.95–3.42 Å
Ge ×4 at 0.0000 0.5000 0.2500; neighbours 4 Ru at 2.48 Å, 2 Ge at 2.85 Å, 4 Y at 3.18 Å
Ru ×8 at 0.5909 0.1475 0.5000; neighbours 5 Ge at 2.40–2.48 Å, 5 Y at 3.16–3.81 Å, 2 Ru at 3.36 Å
Ru ×4 at 0.5000 0.5000 0.2500; neighbours 6 Ge at 2.49–2.56 Å, 2 Ru at 2.85 Å, 4 Y at 3.46 Å
Volume 172.6 Å³ per formula unit, formation energy -666 kJ/mol

### K2CuCl2F2
Space group Cmce (No. 64), 28 atoms in the conventional cell
Cell: a = 14.607 Å, b = 6.123 Å, c = 6.123 Å
K ×8 at 0.8763 0.0000 0.5000; neighbours 4 F at 2.83 Å, 5 Cl at 3.11–3.17 Å
Cu ×4 at 0.5000 0.5000 0.0000; neighbours 2 F at 1.89 Å, 2 Cl at 2.33 Å
Cl ×8 at 0.8408 0.0000 0.0000; neighbours 1 Cu at 2.33 Å, 5 K at 3.11–3.17 Å
F ×8 at 0.0000 0.7818 0.2183; neighbours 1 Cu at 1.89 Å, 4 K at 2.83 Å
Volume 136.9 Å³ per formula unit, formation energy -1439 kJ/mol

### SrCa7Mn6Cr2O22
Space group P1 (No. 1), 152 atoms in the conventional cell
Cell: a = 10.644 Å, b = 10.687 Å, c = 15.264 Å, α = 89.90 °, β = 89.62 °, γ = 89.56 °
Sr: neighbours 8 to 11 O at 2.36–3.37 Å
Ca: neighbours 6 to 12 O at 2.23–3.14 Å
Mn: neighbours 4 to 6 O at 1.81–2.07 Å
Cr: neighbours 4 to 6 O at 1.70–2.10 Å
O: neighbours 0 to 2 Mn at 1.81–2.07 Å, 0 to 4 Ca at 2.23–3.14 Å, 0 to 3 Sr at 2.36–3.37 Å, 0 to 2 Cr at 1.70–2.10 Å
Volume 434.1 Å³ per formula unit, formation energy -9396 kJ/mol